Crystal structure (calculated, ±0.7 kcal/mol per atom)

Na8Ag3Al11Si13O48
Space group P1 (No. 1), 83 atoms in the conventional cell
Cell: a = 11.768 Å, b = 12.055 Å, c = 12.798 Å, α = 91.22 °, β = 90.22 °, γ = 90.23 °
Na: neighbours 3 to 6 O at 2.20–3.02 Å
Al: neighbours 4 O at 1.67–1.81 Å
Si: neighbours 4 O at 1.57–1.68 Å
Ag: neighbours 3 to 4 O at 2.43–2.71 Å, 0 to 1 Ag at 2.72 Å
O: neighbours 0 to 2 Si at 1.57–1.68 Å, 0 to 3 Na at 2.20–3.02 Å, 0 to 2 Ag at 2.43–2.71 Å, 0 to 2 Al at 1.67–1.81 Å
Volume 1815.1 Å³ per formula unit, formation energy -5458 kcal/mol


Crystal structures (±1.2 kcal/mol per atom)

### Na4Ag7Al11Si13O48
Space group P1 (No. 1), 83 atoms in the conventional cell
Cell: a = 11.617 Å, b = 12.291 Å, c = 12.609 Å, α = 89.74 °, β = 88.77 °, γ = 89.90 °
Na: neighbours 3 to 4 O at 2.20–2.62 Å
Al: neighbours 4 O at 1.68–1.81 Å
Si: neighbours 4 O at 1.56–1.65 Å
Ag: neighbours 3 to 4 O at 2.16–2.73 Å
O: neighbours 0 to 2 Si at 1.56–1.65 Å, 0 to 2 Ag at 2.16–2.73 Å, 0 to 2 Al at 1.68–1.81 Å, 0 to 2 Na at 2.20–2.62 Å
Volume 1799.8 Å³ per formula unit, formation energy -5195 kcal/mol

---

### NdAg2Al
Space group Fm-3m (No. 225), 16 atoms in the conventional cell
Cell: a = 6.902 Å
Nd ×4 at 0.5000 0.5000 0.0000; neighbours 8 Ag at 2.99 Å, 6 Al at 3.45 Å, 12 Nd at 4.88 Å
Al ×4 at 0.5000 0.0000 0.0000; neighbours 8 Ag at 2.99 Å, 6 Nd at 3.45 Å
Ag ×8 at 0.7500 0.2500 0.7500; neighbours 4 Al at 2.99 Å, 4 Nd at 2.99 Å, 6 Ag at 3.45 Å
Volume 82.2 Å³ per formula unit, formation energy -26 kcal/mol

---

### AgAlO3
Space group Pnma (No. 62), 20 atoms in the conventional cell
Cell: a = 5.610 Å, b = 11.879 Å, c = 3.085 Å
Al ×4 at 0.6943 0.7500 0.0723; neighbours 5 O at 1.81–1.90 Å
Ag ×4 at 0.0000 0.5000 0.0000; neighbours 4 O at 1.97 Å
O ×8 at 0.7655 0.4037 0.6961; neighbours 1 Al at 1.88 Å, 2 Ag at 1.97 Å
O ×4 at 0.4894 0.2500 0.4104; neighbours 3 Al at 1.81–1.90 Å
Volume 51.4 Å³ per formula unit, formation energy -186 kcal/mol

---

### AgAl11O17
Space group Ama2 (No. 40), 116 atoms in the conventional cell
Cell: a = 22.493 Å, b = 9.659 Å, c = 5.577 Å
Al ×8 at 0.8928 0.5843 0.7509; neighbours 6 O at 1.79–2.03 Å
Al ×8 at 0.3244 0.6664 0.9998; neighbours 4 O at 1.68–1.77 Å
Al ×8 at 0.4752 0.6665 0.0003; neighbours 4 O at 1.79 Å
Al ×4 at 0.5000 0.5000 0.5011; neighbours 6 O at 1.88 Å
Al ×8 at 0.8929 0.8328 0.9993; neighbours 6 O at 1.79–2.03 Å
Al ×8 at 0.8940 0.5838 0.2492; neighbours 6 O at 1.80–2.02 Å
Ag ×4 at 0.7500 0.6427 0.0724; neighbours 4 O at 2.72 Å
O ×8 at 0.4499 0.5784 0.7363; neighbours 4 Al at 1.79–2.03 Å
O ×8 at 0.8548 0.7495 0.7524; neighbours 3 Al at 1.76–1.81 Å
O ×4 at 0.2500 0.6626 0.9874; neighbours 2 Al at 1.68 Å
O ×8 at 0.0496 0.8428 0.9997; neighbours 4 Al at 1.79–2.03 Å
O ×8 at 0.8539 0.5040 0.0011; neighbours 3 Al at 1.77–1.82 Å, 1 Ag at 2.72 Å
O ×8 at 0.3586 0.4995 0.4994; neighbours 3 Al at 1.79 Å
O ×8 at 0.9447 0.6668 1.0000; neighbours 4 Al at 1.80–1.98 Å
O ×8 at 0.6460 0.7479 0.2450; neighbours 3 Al at 1.77–1.82 Å, 1 Ag at 2.73 Å
O ×8 at 0.4503 0.5780 0.2644; neighbours 4 Al at 1.79–2.03 Å
Volume 302.9 Å³ per formula unit, formation energy -2193 kcal/mol